Relaxed crystal structure (computed, ±0.03 eV/atom)

LiMo2P3O13
Space group P2_1 (No. 4), 76 atoms in the conventional cell
Cell: a = 6.363 Å, b = 18.456 Å, c = 9.560 Å, β = 104.45 °
Li ×2; neighbours 3 O at 1.99–2.04 Å
Li ×2; neighbours 4 O at 1.95–2.11 Å
Mo ×2; neighbours 6 O at 1.68–2.21 Å
Mo ×2; neighbours 6 O at 1.68–2.08 Å
Mo ×2; neighbours 6 O at 1.66–2.15 Å
Mo ×2; neighbours 6 O at 1.68–2.11 Å
P ×2; neighbours 4 O at 1.50–1.60 Å
P ×2; neighbours 4 O at 1.50–1.59 Å
P ×2; neighbours 4 O at 1.49–1.59 Å
P ×2; neighbours 4 O at 1.52–1.53 Å
P ×2; neighbours 4 O at 1.51–1.60 Å
P ×2; neighbours 4 O at 1.52–1.54 Å
O ×2; neighbours 1 P at 1.54 Å, 1 Li at 2.02 Å, 1 Mo at 2.06 Å
O ×2; neighbours 1 P at 1.52 Å, 1 Mo at 2.08 Å, 1 Li at 2.10 Å
O ×2; neighbours 1 P at 1.53 Å, 1 Mo at 1.95 Å
O ×2; neighbours 1 P at 1.51 Å, 1 Mo at 2.02 Å
O ×2; neighbours 1 P at 1.49 Å, 1 Mo at 2.15 Å
O ×2; neighbours 1 P at 1.52 Å, 1 Mo at 1.98 Å
O ×2; neighbours 1 P at 1.52 Å, 1 Mo at 2.02 Å
O ×2; neighbours 1 Mo at 1.66 Å
O ×2; neighbours 1 Mo at 1.68 Å, 1 Li at 1.95 Å
O ×2; neighbours 1 P at 1.52 Å, 1 Mo at 2.00 Å
O ×2; neighbours 1 P at 1.51 Å, 1 Mo at 2.04 Å
O ×2; neighbours 1 P at 1.52 Å, 1 Mo at 2.00 Å
O ×2; neighbours 2 P at 1.59 Å
O ×2; neighbours 1 P at 1.52 Å, 1 Li at 1.99 Å, 1 Mo at 2.21 Å
O ×2; neighbours 1 Mo at 1.68 Å, 1 Li at 2.11 Å
O ×2; neighbours 1 P at 1.50 Å, 1 Mo at 2.08 Å
O ×2; neighbours 1 P at 1.50 Å, 1 Mo at 2.05 Å
O ×2; neighbours 1 P at 1.52 Å, 1 Mo at 2.00 Å
O ×2; neighbours 2 P at 1.59 Å
O ×2; neighbours 1 P at 1.52 Å, 1 Mo at 2.05 Å
O ×2; neighbours 1 P at 1.53 Å, 1 Mo at 2.00 Å
O ×2; neighbours 1 P at 1.50 Å, 1 Mo at 2.11 Å
O ×2; neighbours 1 P at 1.52 Å, 1 Mo at 1.95 Å
O ×2; neighbours 1 P at 1.54 Å, 1 Li at 2.04 Å, 1 Mo at 2.04 Å
O ×2; neighbours 1 P at 1.51 Å, 1 Mo at 2.02 Å
O ×2; neighbours 1 Mo at 1.68 Å, 1 Li at 2.04 Å
Volume 271.8 Å³ per formula unit, formation energy -2.287 eV/atom